# Crystal structures of Fe3O2F2 (calculated, from a machine-learned potential, ±5 kJ/mol)

1) P222_1, 82.7 Å³ per formula unit, energy above the lowest 10.9 kJ/mol; a = 3.136 Å, b = 8.432 Å, c = 6.255 Å
   Fe (0.000, 0.677, 0.750): 2 O at 1.93 Å, 2 F at 2.07 Å
   Fe (0.500, 0.730, 0.250): 4 O at 2.04–2.18 Å, 2 F at 2.08–2.37 Å
   Fe (0.999, 0.000, 0.000): 2 O at 1.95 Å, 4 F at 2.22 Å
   O (0.030, 0.770, 0.469): 4 Fe at 1.93–2.18 Å
   F (0.500, 0.517, 0.750): 3 Fe at 2.07–2.08 Å
   F (0.500, 0.989, 0.750): 5 Fe at 2.22–2.37 Å
2) P2_1/c, 82.5 Å³ per formula unit, energy above the lowest 0.0 kJ/mol; a = 5.792 Å, b = 5.709 Å, c = 5.527 Å, β = 115.5 °
   Fe (0.000, 0.500, 0.500): 2 O at 1.95 Å, 4 F at 2.24 Å
   Fe (0.351, 0.551, 0.219): 3 O at 1.97–2.04 Å, 1 F at 2.01 Å
   O (0.332, 0.867, 0.069): 4 Fe at 1.95–2.04 Å
   F (0.140, 0.158, 0.410): 3 Fe at 2.01–2.25 Å
3) P2/c, 82.8 Å³ per formula unit, energy above the lowest 10.2 kJ/mol; a = 3.140 Å, b = 8.426 Å, c = 6.263 Å, β = 91.3 °
   Fe (0.000, 0.823, 0.250): 2 O at 1.93 Å, 2 F at 2.07 Å
   Fe (0.500, 0.770, 0.750): 4 O at 2.03–2.20 Å, 2 F at 2.08–2.38 Å
   Fe (0.000, 0.500, 0.000): 2 O at 1.95 Å, 4 F at 2.19–2.24 Å
   O (0.026, 0.730, 0.531): 4 Fe at 1.93–2.20 Å
   F (0.500, 0.983, 0.250): 3 Fe at 2.07–2.08 Å
   F (0.500, 0.512, 0.250): 5 Fe at 2.19–2.38 Å

---

# Crystal structures of Fe3O4 (±1.1 kcal/mol)

a) Fd-3m, 73.3 Å³ per formula unit, relative energy 0.0 kcal/mol; a = 8.371 Å; origin choice 2
   Fe (0.375, 0.375, 0.875): 4 O at 1.90 Å
   Fe (0.250, 0.250, 0.500): 6 O at 2.04 Å
   O (0.006, 0.244, 0.506): 4 Fe at 1.90–2.04 Å

b) Cmc2_1, 67.1 Å³ per formula unit, relative energy 12.5 kcal/mol; a = 2.861 Å, b = 9.567 Å, c = 9.801 Å
   Fe (0.500, 0.375, 0.749): 6 O at 2.07–2.18 Å
   Fe (0.000, 0.629, 0.576): 6 O at 1.95–2.09 Å
   Fe (0.000, 0.630, 0.924): 6 O at 1.95–2.09 Å
   O (0.000, 0.726, 0.385): 5 Fe at 2.02–2.18 Å
   O (0.000, 0.727, 0.115): 5 Fe at 2.02–2.18 Å
   O (0.000, 0.469, 0.250): 4 Fe at 1.95–2.07 Å
   O (0.500, 0.501, 0.001): 4 Fe at 2.03 Å

c) Cmcm, 74.4 Å³ per formula unit, relative energy 20.2 kcal/mol; a = 2.938 Å, b = 9.827 Å, c = 10.302 Å
   Fe (0.000, 0.128, 0.750): 3 O at 1.85–1.86 Å
   Fe (0.000, 0.871, 0.573): 6 O at 1.94–2.10 Å
   O (0.000, 0.939, 0.750): 3 Fe at 1.85–1.94 Å
   O (0.000, 0.237, 0.602): 4 Fe at 1.86–2.10 Å
   O (0.500, 0.000, 0.500): 4 Fe at 2.08 Å

d) Cmcm, 67.0 Å³ per formula unit, relative energy 12.5 kcal/mol; a = 2.861 Å, b = 9.564 Å, c = 9.801 Å
   Fe (0.500, 0.375, 0.750): 6 O at 2.07–2.18 Å
   Fe (0.500, 0.129, 0.924): 6 O at 1.95–2.09 Å
   O (0.000, 0.000, 0.000): 4 Fe at 2.03 Å
   O (0.500, 0.031, 0.750): 4 Fe at 1.95–2.07 Å
   O (0.500, 0.227, 0.115): 5 Fe at 2.02–2.18 Å

---

# Crystal structures of Fe3OF5 (±7 meV/atom)

A) Cm, 104.4 Å³ per formula unit, energy above the lowest 16 meV/atom
   Fe: 0 to 2 O at 1.82–2.00 Å, 4 to 6 F at 1.98–2.19 Å
   O: 3 Fe at 1.82–2.00 Å
   F: 3 Fe at 1.98–2.19 Å

B) P2_1, 104.2 Å³ per formula unit, energy above the lowest 30 meV/atom
   Fe: 1 O at 1.81–2.02 Å, 5 F at 1.96–2.17 Å
   O: 3 Fe at 1.81–2.02 Å
   F: 3 Fe at 1.96–2.17 Å

C) C2/m, 103.7 Å³ per formula unit, energy above the lowest 0 meV/atom
   Fe: 4 to 6 F at 1.96–2.14 Å, 0 to 2 O at 1.89–1.92 Å
   O: 3 Fe at 1.89–1.92 Å
   F: 3 Fe at 1.96–2.14 Å

D) Cmmm, 103.7 Å³ per formula unit, energy above the lowest 3 meV/atom
   Fe: 4 to 6 F at 1.96–2.17 Å, 0 to 2 O at 1.88–1.98 Å
   O: 3 Fe at 1.88–1.98 Å
   F: 3 Fe at 1.96–2.17 Å

E) P-1, 103.3 Å³ per formula unit, energy above the lowest 29 meV/atom
   Fe: 4 to 6 F at 1.95–2.17 Å, 0 to 2 O at 1.91–2.03 Å
   O: 3 Fe at 1.91–2.03 Å
   F: 3 Fe at 1.95–2.17 Å

F) C2/m, 103.6 Å³ per formula unit, energy above the lowest 26 meV/atom
   Fe: 4 to 6 F at 1.96–2.16 Å, 0 to 2 O at 1.93–1.96 Å
   O: 3 Fe at 1.93–1.96 Å
   F: 3 Fe at 1.96–2.16 Å